# Crystal structure (calculated, machine-learned potential, ±0.03 eV per atom)

LiSbF4
Space group P1 (No. 1), 96 atoms in the conventional cell
Cell: a = 8.894 Å, b = 13.105 Å, c = 13.199 Å, α = 83.79 °, β = 86.94 °, γ = 74.31 °
Li: neighbours 4 to 6 F at 1.77–2.37 Å
Sb: neighbours 3 to 5 F at 1.89–2.35 Å
F: neighbours 0 to 2 Sb at 1.89–2.35 Å, 0 to 2 Li at 1.77–2.37 Å
Volume 92.0 Å³ per formula unit, formation energy −15.74 eV per formula unit